# Relaxed crystal structures (computed, from a machine-learned potential, ±0.03 eV per atom)

### NaN2O4
Space group P1 (No. 1), 7 atoms in the conventional cell
Cell: a = 3.687 Å, b = 4.108 Å, c = 8.625 Å, α = 77.64 °, β = 78.19 °, γ = 89.93 °
Na ×1; neighbours 5 O at 2.31–2.83 Å, 1 N at 2.74 Å
N ×1; neighbours 1 N at 1.10 Å
N ×1; neighbours 1 N at 1.10 Å, 1 Na at 2.74 Å
O ×1; neighbours 1 O at 1.33 Å, 2 Na at 2.31 Å
O ×1; neighbours 1 O at 1.33 Å, 2 Na at 2.31 Å
O ×1; neighbours 1 O at 1.21 Å, 1 Na at 2.83 Å
O ×1; neighbours 1 O at 1.21 Å
Volume 124.8 Å³ per formula unit, formation energy -2.60 eV per formula unit

---

### Na2N2O3
Space group P1 (No. 1), 21 atoms in the conventional cell
Cell: a = 4.215 Å, b = 6.338 Å, c = 11.724 Å, α = 98.96 °, β = 98.53 °, γ = 108.52 °
Na ×1; neighbours 4 O at 2.32–2.56 Å
Na ×1; neighbours 6 O at 2.37–3.03 Å
Na ×1; neighbours 4 O at 2.35–2.44 Å
Na ×1; neighbours 4 O at 2.34–2.45 Å
Na ×1; neighbours 5 O at 2.42–2.81 Å
Na ×1; neighbours 4 O at 2.36–2.57 Å
N ×1; neighbours 2 O at 1.25 Å
N ×1; neighbours 1 O at 1.26 Å
N ×1; neighbours 1 O at 1.27 Å
N ×1; neighbours 2 O at 1.25 Å
N ×1; neighbours 1 O at 1.26 Å
N ×1; neighbours 2 O at 1.25 Å
O ×1; neighbours 1 N at 1.26 Å, 3 Na at 2.44–2.49 Å
O ×1; neighbours 1 N at 1.25 Å, 3 Na at 2.32–3.03 Å
O ×1; neighbours 1 N at 1.26 Å, 3 Na at 2.34–2.38 Å
O ×1; neighbours 1 N at 1.27 Å, 3 Na at 2.35–2.48 Å
O ×1; neighbours 1 N at 1.26 Å, 3 Na at 2.42–2.49 Å
O ×1; neighbours 1 N at 1.25 Å, 3 Na at 2.36–2.81 Å
O ×1; neighbours 1 N at 1.26 Å, 3 Na at 2.37–2.44 Å
O ×1; neighbours 1 N at 1.25 Å, 3 Na at 2.44–2.56 Å
O ×1; neighbours 1 N at 1.25 Å, 3 Na at 2.40–2.57 Å
Volume 95.6 Å³ per formula unit, formation energy -4.77 eV per formula unit

---

### Na3NO3
Space group P-42_1m (No. 113), 14 atoms in the conventional cell
Cell: a = 6.404 Å, c = 4.598 Å
Na ×2; neighbours 6 O at 2.30–2.57 Å
Na ×4; neighbours 4 O at 2.28–2.56 Å
N ×2; neighbours 2 O at 1.25 Å
O ×2; neighbours 6 Na at 2.28–2.30 Å
O ×4; neighbours 1 N at 1.25 Å, 4 Na at 2.43–2.57 Å
Volume 94.3 Å³ per formula unit, formation energy -7.98 eV per formula unit

---

### NaN2O2
Space group P1 (No. 1), 10 atoms in the conventional cell
Cell: a = 3.686 Å, b = 4.292 Å, c = 9.852 Å, α = 89.71 °, β = 85.50 °, γ = 88.07 °
Na ×1; neighbours 5 O at 2.35–2.43 Å, 1 N at 2.63 Å
Na ×1; neighbours 5 O at 2.37–3.02 Å
N ×1; neighbours 1 O at 1.27 Å, 1 N at 1.41 Å
N ×1; neighbours 1 N at 1.10 Å, 1 Na at 2.63 Å
N ×1; neighbours 1 N at 1.10 Å
N ×1; neighbours 1 O at 1.23 Å, 1 N at 1.41 Å
O ×1; neighbours 1 O at 1.33 Å, 3 Na at 2.35–3.02 Å
O ×1; neighbours 1 O at 1.33 Å, 3 Na at 2.39–2.43 Å
O ×1; neighbours 1 N at 1.27 Å, 3 Na at 2.38–2.42 Å
O ×1; neighbours 1 N at 1.23 Å, 1 Na at 2.37 Å
Volume 77.6 Å³ per formula unit, formation energy -1.77 eV per formula unit

---

### Na3NO2
Space group P2_1 (No. 4), 24 atoms in the conventional cell
Cell: a = 6.159 Å, b = 6.118 Å, c = 9.011 Å, β = 90.26 °
Na ×2; neighbours 4 O at 2.28–2.36 Å, 2 N at 3.01–3.11 Å
Na ×2; neighbours 4 O at 2.28–2.62 Å, 2 N at 2.61–2.81 Å
Na ×2; neighbours 4 O at 2.27–2.35 Å, 1 N at 2.70 Å
Na ×2; neighbours 4 O at 2.31–2.49 Å, 2 N at 2.94–3.02 Å
Na ×2; neighbours 4 O at 2.26–2.37 Å, 1 N at 2.57 Å
Na ×2; neighbours 4 O at 2.25–2.95 Å, 2 N at 2.70–2.87 Å
N ×2; neighbours 1 N at 1.10 Å, 5 Na at 2.57–3.01 Å
N ×2; neighbours 1 N at 1.10 Å, 5 Na at 2.61–3.11 Å
O ×2; neighbours 1 O at 1.55 Å, 6 Na at 2.33–2.62 Å
O ×2; neighbours 6 Na at 2.28–2.31 Å
O ×2; neighbours 1 O at 1.55 Å, 6 Na at 2.27–2.95 Å
O ×2; neighbours 6 Na at 2.25–2.36 Å
Volume 84.9 Å³ per formula unit, formation energy -6.24 eV per formula unit

---

### NaNO2
Space group P-1 (No. 2), 8 atoms in the conventional cell
Cell: a = 4.436 Å, b = 4.495 Å, c = 8.498 Å, α = 75.03 °, β = 75.84 °, γ = 89.90 °
Na ×2; neighbours 6 O at 2.34–2.40 Å, 1 N at 2.68 Å
N ×2; neighbours 1 N at 1.10 Å, 1 Na at 2.68 Å
O ×2; neighbours 1 O at 1.34 Å, 3 Na at 2.34–2.40 Å
O ×2; neighbours 1 O at 1.34 Å, 3 Na at 2.34–2.40 Å
Volume 79.2 Å³ per formula unit, formation energy -2.48 eV per formula unit

---

### Na3NO4
Space group Pbca (No. 61), 64 atoms in the conventional cell
Cell: a = 8.535 Å, b = 9.535 Å, c = 9.042 Å
Na ×8; neighbours 7 O at 2.28–2.81 Å
Na ×8; neighbours 8 O at 2.34–3.03 Å
Na ×8; neighbours 6 O at 2.27–2.62 Å
N ×8; neighbours 4 O at 1.38 Å
O ×8; neighbours 1 N at 1.38 Å, 5 Na at 2.30–3.03 Å
O ×8; neighbours 1 N at 1.38 Å, 5 Na at 2.28–2.62 Å
O ×8; neighbours 1 N at 1.38 Å, 6 Na at 2.31–2.97 Å
O ×8; neighbours 1 N at 1.38 Å, 5 Na at 2.27–2.92 Å
Volume 92.0 Å³ per formula unit, formation energy -9.64 eV per formula unit

---

### Na11N7O16
Space group P1 (No. 1), 34 atoms in the conventional cell
Cell: a = 4.436 Å, b = 4.460 Å, c = 23.403 Å, α = 85.93 °, β = 87.14 °, γ = 86.74 °
Na ×1; neighbours 6 O at 2.32–2.48 Å
Na ×1; neighbours 6 O at 2.31–2.48 Å
Na ×1; neighbours 7 O at 2.25–2.73 Å
Na ×1; neighbours 6 O at 2.34–2.52 Å
Na ×1; neighbours 6 O at 2.35–2.44 Å
Na ×1; neighbours 4 O at 2.10–2.68 Å
Na ×1; neighbours 5 O at 2.30–2.62 Å
Na ×1; neighbours 4 O at 2.10–2.83 Å
Na ×1; neighbours 4 O at 2.14–2.60 Å
Na ×1; neighbours 7 O at 2.34–2.69 Å
Na ×1; neighbours 6 O at 2.17–2.64 Å
N ×1; neighbours 1 O at 1.27 Å
N ×1; neighbours 2 O at 1.25 Å
N ×1; neighbours 2 O at 1.25 Å
N ×1; neighbours 1 N at 1.28 Å, 2 O at 1.29–1.31 Å
N ×1; neighbours 2 O at 1.25 Å
N ×1; neighbours 2 O at 1.26 Å
N ×1; neighbours 1 N at 1.28 Å, 1 O at 1.34 Å
O ×1; neighbours 1 O at 1.51 Å, 5 Na at 2.14–2.37 Å
O ×1; neighbours 1 N at 1.25 Å, 3 Na at 2.34–2.54 Å
O ×1; neighbours 1 N at 1.25 Å, 3 Na at 2.34–2.64 Å
O ×1; neighbours 1 O at 1.51 Å, 5 Na at 2.17–2.36 Å
O ×1; neighbours 1 O at 1.51 Å, 5 Na at 2.10–2.37 Å
O ×1; neighbours 1 O at 1.51 Å, 5 Na at 2.10–2.37 Å
O ×1; neighbours 1 N at 1.34 Å, 4 Na at 2.28–2.53 Å
O ×1; neighbours 1 N at 1.27 Å, 3 Na at 2.33–2.60 Å
O ×1; neighbours 1 N at 1.26 Å, 4 Na at 2.34–2.83 Å
O ×1; neighbours 1 N at 1.26 Å, 3 Na at 2.31–2.62 Å
O ×1; neighbours 1 N at 1.26 Å, 3 Na at 2.39–2.68 Å
O ×1; neighbours 1 N at 1.26 Å, 3 Na at 2.47–2.69 Å
O ×1; neighbours 1 N at 1.26 Å, 4 Na at 2.46–2.52 Å
O ×1; neighbours 1 N at 1.31 Å, 4 Na at 2.30–2.73 Å
O ×1; neighbours 1 N at 1.29 Å, 3 Na at 2.25–2.49 Å
O ×1; neighbours 1 N at 1.25 Å, 4 Na at 2.44–2.48 Å
Volume 460.6 Å³ per formula unit, formation energy -30.59 eV per formula unit